# Crystal structures (computed, machine-learned potential, ±0.03 eV/atom)

BaEu2PtO5
Space group P4/mbm (No. 127), 18 atoms in the conventional cell
Cell: a = 6.617 Å, c = 5.872 Å
Ba ×2 at 0.0000 0.0000 0.0000; neighbours 10 O at 2.94–2.96 Å
Eu ×4 at 0.3265 0.8265 0.5000; neighbours 8 O at 2.25–2.53 Å
Pt ×2 at 0.5000 0.0000 0.0000; neighbours 4 O at 2.00 Å
O ×8 at 0.1409 0.6409 0.2565; neighbours 1 Pt at 2.00 Å, 3 Eu at 2.25–2.53 Å, 2 Ba at 2.96 Å
O ×2 at 0.0000 0.0000 0.5000; neighbours 4 Eu at 2.45 Å, 2 Ba at 2.94 Å
Volume 128.6 Å³ per formula unit, formation energy −2.748 eV/atom
Same arrangement of atoms: BaPdNd2O5, BaGd2PtO5, BaPdPr2O5, BaPdEu2O5

Ba4Zn3Eu4PtO15
Space group P6_3mc (No. 186), 54 atoms in the conventional cell
Cell: a = 11.598 Å, c = 6.681 Å
Eu ×6 at 0.4778 0.5222 0.0043; neighbours 8 O at 2.27–2.61 Å
Eu ×2 at 0.0000 0.0000 0.8339; neighbours 6 O at 2.28–2.43 Å
Ba ×2 at 0.3333 0.6667 0.3396; neighbours 12 O at 2.72–3.19 Å
Ba ×6 at 0.3443 0.1722 0.1593; neighbours 10 O at 2.72–3.27 Å
Zn ×6 at 0.1715 0.3431 0.1746; neighbours 4 O at 1.92–2.01 Å
Pt ×2 at 0.6667 0.3333 0.3180; neighbours 6 O at 2.00–2.02 Å
O ×12 at 0.9437 0.3394 0.8043; neighbours 1 Zn at 1.93 Å, 2 Eu at 2.27–2.53 Å, 3 Ba at 2.79–3.19 Å
O ×6 at 0.1654 0.0827 0.5679; neighbours 1 Zn at 1.92 Å, 2 Eu at 2.28–2.43 Å, 3 Ba at 3.06–3.27 Å
O ×6 at 0.4173 0.8346 0.6580; neighbours 1 Pt at 2.00 Å, 2 Eu at 2.34–2.61 Å, 3 Ba at 2.72–2.80 Å
O ×6 at 0.2510 0.7490 0.9905; neighbours 1 Zn at 2.01 Å, 1 Pt at 2.02 Å, 2 Eu at 2.52 Å, 2 Ba at 2.72–2.86 Å
Volume 389.1 Å³ per formula unit, formation energy −2.678 eV/atom
Same arrangement of atoms: Ba4Zn3Nd4PtO15, Ba4Zn3Sm4PtO15

Ba2ZnEu2PtO8
Space group Pnma (No. 62), 56 atoms in the conventional cell
Cell: a = 13.350 Å, b = 5.738 Å, c = 10.343 Å
Eu ×4 at 0.3605 0.2500 0.1929; neighbours 7 O at 2.29–2.42 Å
Eu ×4 at 0.4177 0.7500 0.9884; neighbours 7 O at 2.30–2.42 Å
Ba ×4 at 0.5840 0.2500 0.3997; neighbours 12 O at 2.78–3.35 Å
Ba ×4 at 0.7147 0.7500 0.1759; neighbours 11 O at 2.60–3.30 Å
Zn ×4 at 0.4735 0.7500 0.2815; neighbours 5 O at 1.92–2.10 Å
Pt ×4 at 0.6929 0.7500 0.5265; neighbours 6 O at 2.01–2.05 Å
O ×8 at 0.2200 0.4904 0.5614; neighbours 1 Pt at 2.02 Å, 2 Eu at 2.29–2.42 Å, 3 Ba at 2.87–3.17 Å
O ×4 at 0.2911 0.7500 0.8214; neighbours 1 Pt at 2.05 Å, 2 Eu at 2.42 Å, 3 Ba at 2.83–2.87 Å
O ×8 at 0.9931 0.5038 0.3601; neighbours 1 Zn at 2.05 Å, 3 Eu at 2.30–2.36 Å, 2 Ba at 3.29 Å
O ×8 at 0.6115 0.9929 0.6248; neighbours 1 Pt at 2.04 Å, 1 Zn at 2.10 Å, 1 Eu at 2.37 Å, 3 Ba at 2.78–2.97 Å
O ×4 at 0.4025 0.2500 0.6234; neighbours 1 Zn at 1.92 Å, 1 Pt at 2.01 Å, 4 Ba at 2.60–3.35 Å
Volume 198.1 Å³ per formula unit, formation energy −2.578 eV/atom

Ba2EuReO6
Space group Fm-3m (No. 225), 40 atoms in the conventional cell
Cell: a = 8.424 Å
Ba ×8 at 0.2500 0.2500 0.7500; neighbours 12 O at 2.98 Å
Eu ×4 at 0.5000 0.5000 0.5000; neighbours 6 O at 2.25 Å
Re ×4 at 0.5000 0.0000 0.5000; neighbours 6 O at 1.96 Å
O ×24 at 0.5000 0.5000 0.2328; neighbours 1 Re at 1.96 Å, 1 Eu at 2.25 Å, 4 Ba at 2.98 Å
Volume 149.4 Å³ per formula unit, formation energy −2.792 eV/atom
Same arrangement of atoms: Cs2LiMoF6, Rb2KSmCl6, Sr2GdNbO6, K2CuPrF6

BaSmEuSbO6
Space group P222 (No. 16), 40 atoms in the conventional cell
Cell: a = 8.373 Å, b = 8.404 Å, c = 8.414 Å
Ba ×1 at 0.0000 0.5000 0.5000; neighbours 12 O at 2.89–3.10 Å
Ba ×1 at 0.5000 0.0000 0.0000; neighbours 12 O at 2.89–3.05 Å
Ba ×1 at 0.5000 0.5000 0.5000; neighbours 12 O at 2.73–3.20 Å
Ba ×1 at 0.0000 0.0000 0.5000; neighbours 12 O at 2.75–3.37 Å
Sm ×4 at 0.2504 0.7503 0.7516; neighbours 6 O at 2.25–2.29 Å
Eu ×1 at 0.5000 0.0000 0.5000; neighbours 8 O at 2.57–3.07 Å
Eu ×1 at 0.0000 0.0000 0.0000; neighbours 12 O at 2.62–3.29 Å
Eu ×1 at 0.5000 0.5000 0.0000; neighbours 8 O at 2.65–2.86 Å
Eu ×1 at 0.0000 0.5000 0.0000; neighbours 12 O at 2.59–3.22 Å
Sb ×4 at 0.7490 0.2502 0.2469; neighbours 6 O at 1.97 Å
O ×4 at 0.2234 0.7617 0.4813; neighbours 1 Sb at 1.99 Å, 1 Sm at 2.29 Å, 3 Ba at 2.75–3.20 Å, 1 Eu at 3.07 Å
O ×4 at 0.9821 0.7173 0.7827; neighbours 1 Sb at 1.99 Å, 1 Sm at 2.28 Å, 2 Eu at 2.59–3.00 Å, 2 Ba at 3.00–3.37 Å
O ×4 at 0.2814 0.4833 0.7394; neighbours 1 Sb at 1.98 Å, 1 Sm at 2.26 Å, 2 Ba at 2.73–3.10 Å, 2 Eu at 2.86–3.22 Å
O ×4 at 0.2860 0.7313 0.0157; neighbours 1 Sb at 1.97 Å, 1 Sm at 2.25 Å, 3 Eu at 2.65–3.29 Å, 1 Ba at 2.89 Å
O ×4 at 0.5176 0.7878 0.7201; neighbours 1 Sb at 1.98 Å, 1 Sm at 2.27 Å, 1 Eu at 2.57 Å, 2 Ba at 2.96–3.05 Å
O ×4 at 0.2151 0.0178 0.7747; neighbours 1 Sb at 1.98 Å, 1 Sm at 2.28 Å, 1 Eu at 2.62 Å, 2 Ba at 2.93–3.05 Å
Volume 148.0 Å³ per formula unit, formation energy −2.958 eV/atom

BaSmEuSbO6
Space group F-43m (No. 216), 40 atoms in the conventional cell
Cell: a = 8.423 Å
Ba ×4 at 0.7500 0.2500 0.2500; neighbours 12 O at 2.98 Å
Sm ×4 at 0.5000 0.5000 0.5000; neighbours 6 O at 2.24 Å
Eu ×4 at 0.7500 0.2500 0.7500; neighbours 12 O at 2.98 Å
Sb ×4 at 0.0000 0.0000 0.0000; neighbours 6 O at 1.97 Å
O ×24 at 0.7337 0.0000 0.5000; neighbours 1 Sb at 1.97 Å, 1 Sm at 2.24 Å, 2 Eu at 2.98 Å, 2 Ba at 2.98 Å
Volume 149.4 Å³ per formula unit, formation energy −2.936 eV/atom
Same arrangement of atoms: KPrVWO6, SrCaTiNbO6, SrEuCrZrO6, SrEuDyWO6

BaSrEuSbO6
Space group P222 (No. 16), 40 atoms in the conventional cell
Cell: a = 8.364 Å, b = 8.382 Å, c = 8.403 Å
Ba ×1 at 0.0000 0.0000 0.5000; neighbours 12 O at 2.88–3.11 Å
Ba ×1 at 0.5000 0.5000 0.0000; neighbours 12 O at 2.91–3.04 Å
Ba ×1 at 0.0000 0.5000 0.0000; neighbours 12 O at 2.72–3.27 Å
Ba ×1 at 0.0000 0.5000 0.5000; neighbours 12 O at 2.75–3.35 Å
Sr ×1 at 0.5000 0.5000 0.5000; neighbours 12 O at 2.58–3.22 Å
Sr ×1 at 0.5000 0.0000 0.0000; neighbours 12 O at 2.66–3.36 Å
Sr ×1 at 0.0000 0.0000 0.0000; neighbours 12 O at 2.59–3.32 Å
Sr ×1 at 0.5000 0.0000 0.5000; neighbours 12 O at 2.62–3.18 Å
Eu ×4 at 0.7487 0.7512 0.2500; neighbours 6 O at 2.24–2.29 Å
Sb ×4 at 0.2535 0.2476 0.7493; neighbours 6 O at 1.97–1.99 Å
O ×4 at 0.2245 0.2603 0.5161; neighbours 1 Sb at 1.98 Å, 1 Eu at 2.25 Å, 2 Ba at 2.75–2.88 Å, 2 Sr at 3.06–3.18 Å
O ×4 at 0.0192 0.2138 0.7780; neighbours 1 Sb at 1.99 Å, 1 Eu at 2.29 Å, 1 Sr at 2.59 Å, 3 Ba at 2.95–3.35 Å
O ×4 at 0.2902 0.0155 0.7314; neighbours 1 Sb at 1.97 Å, 1 Eu at 2.24 Å, 3 Sr at 2.62–3.32 Å, 1 Ba at 3.11 Å
O ×4 at 0.2820 0.2297 0.9830; neighbours 1 Sb at 1.98 Å, 1 Eu at 2.26 Å, 2 Sr at 2.66–3.05 Å, 2 Ba at 2.91–3.27 Å
O ×4 at 0.4848 0.2850 0.7197; neighbours 1 Sb at 1.98 Å, 1 Eu at 2.24 Å, 3 Sr at 2.58–3.36 Å, 1 Ba at 2.97 Å
O ×4 at 0.2230 0.4820 0.7655; neighbours 1 Sb at 1.99 Å, 1 Eu at 2.27 Å, 3 Ba at 2.72–3.04 Å, 1 Sr at 3.22 Å
Volume 147.3 Å³ per formula unit, formation energy −2.887 eV/atom

BaSrEuSbO6
Space group F-43m (No. 216), 40 atoms in the conventional cell
Cell: a = 8.410 Å
Ba ×4 at 0.0000 0.5000 0.5000; neighbours 12 O at 2.98 Å
Sr ×4 at 0.0000 0.0000 0.5000; neighbours 12 O at 2.98 Å
Eu ×4 at 0.2500 0.2500 0.7500; neighbours 6 O at 2.24 Å
Sb ×4 at 0.2500 0.2500 0.2500; neighbours 6 O at 1.97 Å
O ×24 at 0.0159 0.2500 0.2500; neighbours 1 Sb at 1.97 Å, 1 Eu at 2.24 Å, 2 Sr at 2.98 Å, 2 Ba at 2.98 Å
Volume 148.7 Å³ per formula unit, formation energy −2.867 eV/atom
Same arrangement of atoms: NaSrCeNbO6, NaCaYWO6, NaLaMnWO6, KCaSmSeO6